## Relaxed crystal structure (calculated, ±0.03 eV per atom)

### RbI
Space group Pm-3m (No. 221), 2 atoms in the conventional cell
Cell: a = 4.338 Å
Rb ×1 at 0.5000 0.5000 0.5000
I ×1 at 0.0000 0.0000 0.0000
Volume 81.6 Å³ per formula unit, formation energy −3.42 eV per formula unit